# Isostructural CaX2Si2, X = Fe, Co, Ni, Cu and Zn, I4/mmm (No. 139) (calculated, from a machine-learned potential, ±0.05 eV per atom)

| compound | a (Å) | c (Å) | X–Si distance (Å) | formation energy from the elements (eV per formula unit) |
| --- | --- | --- | --- | --- |
| CaFe2Si2 | 3.909 | 10.125 | 2.32 | -1.82 |
| CaCo2Si2 | 3.899 | 9.881 | 2.28 | -2.86 |
| CaNi2Si2 | 3.971 | 9.668 | 2.31 | -3.04 |
| CaCu2Si2 | 4.040 | 9.879 | 2.40 | -1.84 |
| CaZn2Si2 | 4.206 | 10.223 | 2.52 | -1.36 |

* * *

# Isostructural Ca3J2Si4O14, J = V, Mn, Fe and Cu, C2/c (No. 15) (±3 kJ/mol per atom)

| compound | a (Å) | b (Å) | c (Å) | β (°) | volume per formula unit (Å³) | energy of formation (kJ/mol) |
| --- | --- | --- | --- | --- | --- | --- |
| Ca3V2Si4O14 | 16.900 | 7.610 | 10.004 | 123.9 | 266.9 | −7065 |
| Ca3Mn2Si4O14 | 16.809 | 7.607 | 9.987 | 122.9 | 267.9 | −6848 |
| Ca3Fe2Si4O14 | 16.863 | 7.622 | 9.987 | 123.6 | 267.2 | −6632 |
| Ca3Cu2Si4O14 | 16.495 | 7.622 | 9.999 | 122.2 | 265.9 | −6041 |

* * *

# Crystal structures of Na2Ca2Si3O9 (±10 kJ/mol)

A) P1, 207.3 Å³ per formula unit, relative energy 15.7 kJ/mol; a = 7.439 Å, b = 7.440 Å, c = 7.501 Å, α = 91.8 °, β = 91.9 °, γ = 90.2 °
   Na: 6 to 8 O at 2.23–2.86 Å
   Ca: 6 to 7 O at 2.26–2.99 Å
   Si: 4 O at 1.58–1.67 Å
   O: 1 to 2 Si at 1.58–1.67 Å, 1 to 3 Na at 2.23–2.86 Å, 1 to 3 Ca at 2.26–2.99 Å

B) C2, 206.1 Å³ per formula unit, relative energy 0.0 kJ/mol; a = 18.095 Å, b = 10.405 Å, c = 13.137 Å, β = 90.2 °
   Na: 5 to 8 O at 2.26–2.99 Å
   Ca: 6 to 7 O at 2.25–3.02 Å
   Si: 4 O at 1.58–1.67 Å
   O: 1 to 2 Si at 1.58–1.67 Å, 0 to 3 Ca at 2.25–3.02 Å, 0 to 3 Na at 2.26–2.99 Å

* * *

# Crystal structures of Ca6Si6O19 (±20 kJ/mol)

1) P-1, 434.2 Å³ per formula unit, energy above the lowest 0.1 kJ/mol; a = 7.354 Å, b = 7.813 Å, c = 8.760 Å, α = 84.8 °, β = 77.9 °, γ = 61.9 °
   Ca: 6 to 7 O at 2.31–2.72 Å
   Si: 4 O at 1.59–1.65 Å
   O: 0 to 2 Si at 1.59–1.65 Å, 0 to 3 Ca at 2.31–2.72 Å
2) P2/c, 435.3 Å³ per formula unit, energy above the lowest 5.5 kJ/mol; a = 6.915 Å, b = 7.335 Å, c = 17.164 Å, β = 90.6 °
   Ca: 6 to 8 O at 2.32–3.05 Å
   Si: 4 O at 1.59–1.66 Å
   O: 0 to 2 Si at 1.59–1.66 Å, 0 to 3 Ca at 2.32–3.05 Å
3) C2/c, 434.2 Å³ per formula unit, energy above the lowest 0.0 kJ/mol; a = 13.787 Å, b = 7.354 Å, c = 17.129 Å, β = 90.6 °
   Ca: 6 to 7 O at 2.31–2.73 Å
   Si: 4 O at 1.59–1.65 Å
   O: 0 to 2 Si at 1.59–1.65 Å, 0 to 3 Ca at 2.31–2.73 Å
4) Cc, 423.3 Å³ per formula unit, energy above the lowest 490.8 kJ/mol; a = 13.947 Å, b = 7.343 Å, c = 16.535 Å, β = 90.3 °
   Ca: 7 to 8 O at 2.27–3.03 Å
   Si: 3 to 4 O at 1.60–1.65 Å, 0 to 1 Si at 2.41 Å
   O: 0 to 1 O at 1.33 Å, 1 to 3 Ca at 2.27–3.03 Å, 0 to 2 Si at 1.60–1.65 Å

* * *

# Relaxed crystal structures (±0.07 eV/atom)

### Ca2VN3
Space group P-1 (No. 2), 12 atoms in the conventional cell
Cell: a = 5.451 Å, b = 5.791 Å, c = 6.354 Å, α = 73.30 °, β = 70.45 °, γ = 64.46 °
Ca ×2 at 0.0722 0.6940 0.6632; neighbours 7 N at 2.37–2.81 Å
Ca ×2 at 0.6579 0.9562 0.2016; neighbours 7 N at 2.41–3.05 Å
V ×2 at 0.6474 0.4326 0.8040; neighbours 4 N at 1.75–1.89 Å, 1 V at 2.60 Å
N ×2 at 0.3055 0.4198 0.9893; neighbours 2 V at 1.86–1.89 Å, 4 Ca at 2.56–2.81 Å
N ×2 at 0.3762 0.3294 0.4387; neighbours 1 V at 1.75 Å, 5 Ca at 2.41–2.81 Å
N ×2 at 0.1205 0.8840 0.2455; neighbours 1 V at 1.77 Å, 5 Ca at 2.37–3.05 Å
Volume 84.1 Å³ per formula unit, formation energy -1.131 eV/atom

### Fe3OF5
Space group C2/m (No. 12), 36 atoms in the conventional cell
Cell: a = 9.105 Å, b = 6.689 Å, c = 7.247 Å, β = 109.96 °
Fe ×2 at 0.0000 0.5000 0.5000; neighbours 6 F at 2.02–2.08 Å
Fe ×4 at 0.6440 0.5000 0.6517; neighbours 2 O at 1.89 Å, 4 F at 2.00–2.08 Å
Fe ×2 at 0.0000 0.5000 0.0000; neighbours 6 F at 1.96–2.14 Å
Fe ×4 at 0.6627 0.5000 0.1725; neighbours 1 O at 1.92 Å, 5 F at 2.04–2.10 Å
O ×4 at 0.5702 0.5000 0.3742; neighbours 3 Fe at 1.89–1.92 Å
F ×8 at 0.1603 0.2979 0.6785; neighbours 3 Fe at 2.00–2.10 Å
F ×4 at 0.0000 0.7928 0.0000; neighbours 3 Fe at 1.96–2.10 Å
F ×4 at 0.2451 0.5000 0.0480; neighbours 3 Fe at 2.04–2.14 Å
F ×4 at 0.8809 0.5000 0.6890; neighbours 3 Fe at 2.02–2.14 Å
Volume 103.7 Å³ per formula unit, formation energy -2.329 eV/atom

### MgF3
Space group P2/m (No. 10), 4 atoms in the conventional cell
Cell: a = 3.738 Å, b = 3.252 Å, c = 4.016 Å, β = 106.84 °
Mg ×1 at 0.5000 0.0000 0.0000; neighbours 6 F at 1.87–2.08 Å
F ×1 at 0.0000 0.0000 0.0000; neighbours 2 Mg at 1.87 Å
F ×2 at 0.3701 0.5000 0.6645; neighbours 2 Mg at 2.08 Å
Volume 46.7 Å³ per formula unit, formation energy -2.527 eV/atom

### MgIn4Ge4O14
Space group P1 (No. 1), 23 atoms in the conventional cell
Cell: a = 6.512 Å, b = 6.532 Å, c = 8.268 Å, α = 75.53 °, β = 67.01 °, γ = 72.54 °
Mg ×1 at 0.8744 0.8607 0.2988; neighbours 6 O at 2.02–2.18 Å
In ×1 at 0.0535 0.3966 0.0401; neighbours 5 O at 2.07–2.12 Å
In ×1 at 0.5330 0.5519 0.0051; neighbours 4 O at 2.09–2.66 Å, 1 In at 2.76 Å
In ×1 at 0.4924 0.9829 0.0136; neighbours 5 O at 2.10–2.70 Å, 1 In at 2.76 Å
In ×1 at 0.5992 0.4593 0.4540; neighbours 5 O at 1.99–2.29 Å
Ge ×1 at 0.4237 0.0090 0.5558; neighbours 5 O at 1.74–2.01 Å
Ge ×1 at 0.9545 0.0175 0.5633; neighbours 5 O at 1.74–1.97 Å
Ge ×1 at 0.0239 0.4747 0.6108; neighbours 4 O at 1.72–1.77 Å
Ge ×1 at 0.0182 0.9462 0.9587; neighbours 5 O at 1.80–1.89 Å
O ×1 at 0.7065 0.4542 0.1939; neighbours 3 In at 1.99–2.14 Å
O ×1 at 0.4149 0.3257 0.9460; neighbours 3 In at 2.09–2.12 Å
O ×1 at 0.0813 0.6831 0.0861; neighbours 1 Ge at 1.80 Å, 2 In at 2.07–2.66 Å, 1 Mg at 2.12 Å
O ×1 at 0.7065 0.0887 0.4903; neighbours 2 Ge at 1.83–1.90 Å, 1 Mg at 2.18 Å, 1 In at 2.29 Å
O ×1 at 0.1052 0.0578 0.1068; neighbours 1 Ge at 1.89 Å, 2 In at 2.10–2.26 Å, 1 Mg at 2.17 Å
O ×1 at 0.5995 0.7542 0.4905; neighbours 1 Ge at 1.79 Å, 1 In at 2.02 Å, 1 Mg at 2.04 Å
O ×1 at 0.7301 0.0172 0.1125; neighbours 1 Ge at 1.81 Å, 1 Mg at 2.02 Å, 1 In at 2.10 Å
O ×1 at 0.0243 0.7374 0.4936; neighbours 2 Ge at 1.75–1.93 Å, 1 Mg at 2.07 Å
O ×1 at 0.9098 0.4485 0.8388; neighbours 1 Ge at 1.72 Å, 2 In at 2.12–2.28 Å
O ×1 at 0.2403 0.0332 0.4355; neighbours 2 Ge at 1.76–1.78 Å
O ×1 at 0.8872 0.9478 0.7922; neighbours 2 Ge at 1.74–1.88 Å, 1 In at 2.49 Å
O ×1 at 0.3135 0.3321 0.5528; neighbours 2 Ge at 1.77–2.01 Å, 1 In at 2.05 Å
O ×1 at 0.2953 0.9645 0.7863; neighbours 2 Ge at 1.74–1.83 Å, 1 In at 2.70 Å
O ×1 at 0.8831 0.3363 0.5447; neighbours 2 Ge at 1.76–1.97 Å, 1 In at 2.13 Å
Volume 305.3 Å³ per formula unit, formation energy -1.829 eV/atom

### SmTh4O10
Space group I4/m (No. 87), 30 atoms in the conventional cell
Cell: a = 8.768 Å, c = 5.542 Å
Sm ×2 at 0.0000 0.0000 0.5000; neighbours 8 O at 2.40 Å
Th ×8 at 0.7989 0.6005 0.5000; neighbours 8 O at 2.39–2.41 Å
O ×16 at 0.9000 0.8000 0.7498; neighbours 3 Th at 2.39 Å, 1 Sm at 2.40 Å
O ×4 at 0.0000 0.5000 0.2500; neighbours 4 Th at 2.41 Å
Volume 213.0 Å³ per formula unit, formation energy -3.979 eV/atom
Same arrangement of atoms: LaTh4O10

### TiV4N4
Space group P-1 (No. 2), 18 atoms in the conventional cell
Cell: a = 5.002 Å, b = 5.238 Å, c = 7.649 Å, α = 73.82 °, β = 80.62 °, γ = 67.36 °
Ti ×2 at 0.7019 0.8745 0.8031; neighbours 5 N at 1.98–2.51 Å, 3 V at 2.84–2.89 Å
V ×2 at 0.7646 0.5817 0.2205; neighbours 4 N at 1.87–1.98 Å, 5 V at 2.72–2.77 Å, 2 Ti at 2.84–2.89 Å
V ×2 at 0.7835 0.2753 0.9762; neighbours 4 N at 1.89–2.09 Å, 4 V at 2.74–2.83 Å
V ×2 at 0.7328 0.4633 0.5939; neighbours 5 N at 2.02–2.15 Å, 5 V at 2.72–2.83 Å
V ×2 at 0.2466 0.9507 0.5938; neighbours 5 N at 1.98–2.14 Å, 4 V at 2.77–2.86 Å, 1 Ti at 2.84 Å
N ×2 at 0.9822 0.7173 0.5951; neighbours 5 V at 1.97–2.15 Å, 1 Ti at 2.07 Å
N ×2 at 0.7817 0.9010 0.0412; neighbours 3 V at 1.87–2.01 Å, 2 Ti at 1.98–2.51 Å
N ×2 at 0.4857 0.6176 0.8076; neighbours 5 V at 1.98–2.14 Å, 1 Ti at 2.02 Å
N ×2 at 0.5138 0.7953 0.3971; neighbours 5 V at 1.96–2.14 Å, 1 Ti at 2.03 Å
Volume 88.6 Å³ per formula unit, formation energy -1.054 eV/atom

### BaNpH2PO7
Space group P2_1/c (No. 14), 48 atoms in the conventional cell
Cell: a = 6.838 Å, b = 7.098 Å, c = 13.208 Å, β = 103.62 °
Ba ×4 at 0.9276 0.4442 0.1446; neighbours 10 O at 2.69–3.20 Å
Np ×4 at 0.4743 0.7674 0.1757; neighbours 7 O at 1.85–2.57 Å
P ×4 at 0.5815 0.7827 0.4220; neighbours 4 O at 1.51–1.58 Å
H ×4 at 0.8903 0.9594 0.1198; neighbours 1 O at 0.97 Å
H ×4 at 0.8978 0.5402 0.3846; neighbours 1 O at 0.97 Å
O ×4 at 0.4179 0.1046 0.1463; neighbours 1 P at 1.55 Å, 2 Np at 2.44–2.57 Å
O ×4 at 0.5209 0.4334 0.1614; neighbours 1 P at 1.58 Å, 2 Np at 2.41–2.45 Å, 1 Ba at 2.84 Å
O ×4 at 0.2068 0.3439 0.0265; neighbours 1 P at 1.51 Å, 2 Ba at 2.69–2.83 Å
O ×4 at 0.7510 0.7070 0.6922; neighbours 1 Np at 1.86 Å, 2 Ba at 2.89 Å
O ×4 at 0.4406 0.7417 0.9950; neighbours 1 P at 1.53 Å, 1 Np at 2.35 Å, 1 Ba at 3.05 Å
O ×4 at 0.2030 0.7307 0.1687; neighbours 1 Np at 1.85 Å, 2 Ba at 2.74–3.20 Å
O ×4 at 0.9764 0.0693 0.1345; neighbours 2 H at 0.97 Å, 2 Ba at 2.69–2.97 Å
Volume 155.8 Å³ per formula unit, formation energy -2.709 eV/atom

### P4N3Cl11
Space group P2/c (No. 13), 72 atoms in the conventional cell
Cell: a = 14.901 Å, b = 11.056 Å, c = 14.613 Å, β = 114.02 °
P ×4 at 0.8032 0.9108 0.9252; neighbours 2 N at 1.57 Å, 2 Cl at 1.98–2.00 Å
P ×4 at 0.3744 0.2911 0.8719; neighbours 1 N at 1.55 Å, 3 Cl at 1.96 Å
P ×4 at 0.1129 0.3019 0.1255; neighbours 1 N at 1.55 Å, 3 Cl at 1.97 Å
P ×4 at 0.6545 0.1043 0.5036; neighbours 2 N at 1.57 Å, 2 Cl at 1.98–2.01 Å
N ×4 at 0.3530 0.1632 0.9020; neighbours 2 P at 1.55–1.57 Å
N ×4 at 0.8839 0.8255 0.9170; neighbours 2 P at 1.55–1.57 Å
N ×4 at 0.7452 0.1457 0.4833; neighbours 2 P at 1.57 Å
Cl ×4 at 0.3183 0.4265 0.9196; neighbours 1 P at 1.97 Å
Cl ×4 at 0.3224 0.6958 0.2254; neighbours 1 P at 1.96 Å
Cl ×4 at 0.9741 0.6540 0.5845; neighbours 1 P at 1.97 Å
Cl ×4 at 0.1744 0.4316 0.0779; neighbours 1 P at 1.97 Å
Cl ×4 at 0.7118 0.0348 0.2878; neighbours 1 P at 2.00 Å
Cl ×4 at 0.3468 0.9268 0.9799; neighbours 1 P at 1.98 Å
Cl ×4 at 0.7447 0.6527 0.5000
Cl ×4 at 0.4692 0.8626 0.6183; neighbours 1 P at 2.01 Å
Cl ×4 at 0.8718 0.9385 0.4884; neighbours 1 P at 1.98 Å
Cl ×4 at 0.4837 0.6730 0.0786; neighbours 1 P at 1.98 Å
Cl ×4 at 0.8252 0.3118 0.2269; neighbours 1 P at 1.97 Å
Volume 549.8 Å³ per formula unit, formation energy -0.683 eV/atom

* * *

# Crystal structures of CaVO3 (±3 kJ/mol)

A) Pnma, 52.9 Å³ per formula unit, energy above the lowest 0.0 kJ/mol; a = 5.328 Å, b = 7.501 Å, c = 5.290 Å
   Ca (0.033, 0.750, 0.495): 12 O at 2.36–3.11 Å
   V (0.000, 0.500, 0.000): 6 O at 1.90 Å
   O (0.510, 0.250, 0.439): 2 V at 1.90 Å, 4 Ca at 2.36–2.95 Å
   O (0.285, 0.968, 0.214): 2 V at 1.91 Å, 4 Ca at 2.38–3.11 Å

B) Pm-3m, 53.4 Å³ per formula unit, energy above the lowest 13.2 kJ/mol; a = 3.766 Å
   Ca (0.000, 0.000, 0.000): 12 O at 2.66 Å
   V (0.500, 0.500, 0.500): 6 O at 1.88 Å
   O (0.500, 0.500, 0.000): 2 V at 1.88 Å, 4 Ca at 2.66 Å